# MgEZn2 (Fm-3m), E = Ce, Pm, Sm, Dy and Ho (computed, machine-learned potential, ±1.2 kcal/mol per atom)

compound  a (Å)  energy of formation (kcal/mol)
MgCeZn2   6.960  -31
MgPmZn2   6.878  -32
MgSmZn2   6.858  -31
MgDyZn2   6.777  -30
MgHoZn2   6.757  -31

---

# Crystal structures (±0.05 eV/atom)

### Mg2Zn
Space group P-6m2 (No. 187), 6 atoms in the conventional cell
Cell: a = 3.125 Å, c = 14.102 Å
Mg ×1 at 0.6667 0.3333 0.5000; neighbours 12 Mg at 3.12–3.18 Å
Mg ×2 at 0.3333 0.6667 0.3147; neighbours 3 Zn at 2.85 Å, 9 Mg at 3.12–3.18 Å
Mg ×1 at 0.3333 0.6667 0.0000; neighbours 6 Zn at 2.87 Å, 6 Mg at 3.12 Å
Zn ×2 at 0.6667 0.3333 0.1579; neighbours 6 Mg at 2.85 Å
Volume 59.6 Å³ per formula unit, formation energy 0.015 eV/atom

---

### MgBi4Ti2O10
Space group P1 (No. 1), 17 atoms in the conventional cell
Cell: a = 5.722 Å, b = 6.215 Å, c = 8.375 Å, α = 100.92 °, β = 91.45 °, γ = 95.93 °
Mg ×1 at 0.7733 0.2381 0.6467; neighbours 3 O at 1.90–1.97 Å
Ti ×1 at 0.2764 0.7027 0.0072; neighbours 4 O at 1.76–1.86 Å
Ti ×1 at 0.7302 0.3901 0.0456; neighbours 4 O at 1.73–1.86 Å
Bi ×1 at 0.2620 0.9380 0.6061; neighbours 5 O at 2.18–2.51 Å
Bi ×1 at 0.7428 0.6936 0.6716; neighbours 3 O at 2.19–2.53 Å
Bi ×1 at 0.1990 0.3891 0.3605; neighbours 6 O at 2.14–2.90 Å
Bi ×1 at 0.6847 0.9529 0.2844; neighbours 5 O at 2.11–2.79 Å
O ×1 at 0.3498 0.6958 0.8038; neighbours 1 Ti at 1.76 Å, 2 Bi at 2.51–2.53 Å
O ×1 at 0.6885 0.2098 0.8605; neighbours 1 Ti at 1.73 Å, 1 Mg at 1.90 Å
O ×1 at 0.4838 0.6935 0.4752; neighbours 4 Bi at 2.19–2.68 Å
O ×1 at 0.0198 0.6714 0.4661; neighbours 3 Bi at 2.18–2.36 Å
O ×1 at 0.0355 0.1790 0.5100; neighbours 1 Mg at 1.93 Å, 3 Bi at 2.14–2.79 Å
O ×1 at 0.5204 0.1411 0.4768; neighbours 1 Mg at 1.97 Å, 3 Bi at 2.11–2.79 Å
O ×1 at 0.3770 0.9668 0.1394; neighbours 1 Ti at 1.83 Å, 1 Bi at 2.13 Å
O ×1 at 0.8349 0.2590 0.2111; neighbours 1 Ti at 1.85 Å, 2 Bi at 2.21–2.39 Å
O ×1 at 0.4576 0.5232 0.0964; neighbours 2 Ti at 1.84–1.86 Å, 1 Bi at 2.90 Å
O ×1 at 0.9589 0.6146 0.0270; neighbours 2 Ti at 1.84–1.86 Å
Volume 290.6 Å³ per formula unit, formation energy -1.900 eV/atom

---

### MgZnBi2TiO6
Space group P1 (No. 1), 11 atoms in the conventional cell
Cell: a = 5.219 Å, b = 5.539 Å, c = 6.952 Å, α = 84.16 °, β = 71.01 °, γ = 71.74 °
Mg ×1 at 0.3903 0.5037 0.3470; neighbours 4 O at 1.93–1.98 Å
Ti ×1 at 0.8048 0.4098 0.5898; neighbours 4 O at 1.80–1.85 Å
Zn ×1 at 0.4188 0.9838 0.5747; neighbours 4 O at 1.93–2.02 Å
Bi ×1 at 0.0818 0.3687 0.9939; neighbours 3 O at 2.12–2.42 Å
Bi ×1 at 0.6297 0.9562 0.0294; neighbours 4 O at 2.13–2.86 Å
O ×1 at 0.5191 0.3030 0.5687; neighbours 1 Ti at 1.82 Å, 1 Mg at 1.98 Å, 1 Zn at 1.99 Å
O ×1 at 0.6319 0.7120 0.7177; neighbours 1 Ti at 1.80 Å, 1 Zn at 1.96 Å, 1 Bi at 2.66 Å
O ×1 at 0.6853 0.2949 0.1264; neighbours 1 Mg at 1.94 Å, 2 Bi at 2.12–2.19 Å
O ×1 at 0.0434 0.4497 0.3386; neighbours 1 Ti at 1.82 Å, 1 Mg at 1.94 Å, 1 Bi at 2.42 Å
O ×1 at 0.4310 0.8400 0.3285; neighbours 1 Mg at 1.93 Å, 1 Zn at 1.93 Å, 1 Bi at 2.13 Å
O ×1 at 0.0170 0.1781 0.7323; neighbours 1 Ti at 1.85 Å, 1 Zn at 2.02 Å, 2 Bi at 2.36–2.86 Å
Volume 180.5 Å³ per formula unit, formation energy -1.961 eV/atom

---

### Mn2AgInTe4
Space group I-42m (No. 121), 16 atoms in the conventional cell
Cell: a = 6.394 Å, c = 12.611 Å
Mn ×4 at 0.0000 0.5000 0.7500; neighbours 4 Te at 2.74 Å
In ×2 at 0.0000 0.0000 0.0000; neighbours 4 Te at 2.77 Å
Ag ×2 at 0.0000 0.0000 0.5000; neighbours 4 Te at 2.77 Å
Te ×8 at 0.7499 0.7499 0.8726; neighbours 2 Mn at 2.74 Å, 1 Ag at 2.77 Å, 1 In at 2.77 Å
Volume 257.8 Å³ per formula unit, formation energy -0.454 eV/atom
Same arrangement of atoms: Cu2HgSnS4, ZnCu2SnS4, Cu2HgSnTe4, Cu2ZnSnTe4

---

### La2C2N4O
Space group C2/c (No. 15), 36 atoms in the conventional cell
Cell: a = 13.452 Å, b = 6.222 Å, c = 6.077 Å, β = 104.64 °
La ×8 at 0.6007 0.7146 0.0743; neighbours 2 O at 2.40–2.44 Å, 6 N at 2.58–2.80 Å
C ×8 at 0.6528 0.2265 0.1104; neighbours 2 N at 1.23 Å
N ×8 at 0.5917 0.8829 0.4688; neighbours 1 C at 1.23 Å, 3 La at 2.58–2.74 Å
N ×8 at 0.7912 0.1567 0.7483; neighbours 1 C at 1.23 Å, 3 La at 2.64–2.80 Å
O ×4 at 0.0000 0.0257 0.7500; neighbours 4 La at 2.40–2.44 Å
Volume 123.0 Å³ per formula unit, formation energy -1.384 eV/atom

---

### CrO3
Space group Pmmn (No. 59), 8 atoms in the conventional cell, origin choice 2
Cell: a = 3.056 Å, b = 8.621 Å, c = 4.114 Å
Cr ×2 at 0.2500 0.7500 0.0169; neighbours 4 O at 1.58–1.77 Å
O ×4 at 0.7500 0.1034 0.7530; neighbours 1 Cr at 1.58 Å
O ×2 at 0.2500 0.2500 0.2003; neighbours 2 Cr at 1.77 Å
Volume 54.2 Å³ per formula unit, formation energy -1.479 eV/atom

---

### Er2Rh3Al9
Space group Cmcm (No. 63), 56 atoms in the conventional cell
Cell: a = 12.880 Å, b = 7.526 Å, c = 9.382 Å
Er ×8 at 0.6620 0.1663 0.7500; neighbours 11 Al at 3.01–3.11 Å, 6 Rh at 3.38–3.44 Å, 3 Er at 4.17–4.39 Å
Al ×4 at 0.5000 0.8723 0.7500; neighbours 2 Rh at 2.53 Å, 6 Al at 2.73–2.75 Å, 2 Er at 3.04 Å
Al ×16 at 0.3325 0.8320 0.9255; neighbours 3 Rh at 2.52–2.60 Å, 5 Al at 2.73–2.89 Å, 3 Er at 3.01–3.05 Å
Al ×8 at 0.5000 0.6671 0.4476; neighbours 3 Rh at 2.55–2.60 Å, 5 Al at 2.70–2.84 Å, 2 Er at 3.06 Å
Al ×8 at 0.3942 0.5546 0.7500; neighbours 2 Rh at 2.53 Å, 6 Al at 2.73–2.84 Å, 2 Er at 3.01–3.11 Å
Rh ×8 at 0.6721 0.5000 0.0000; neighbours 8 Al at 2.52–2.60 Å, 4 Er at 3.41–3.44 Å
Rh ×4 at 0.5000 0.0000 0.0000; neighbours 8 Al at 2.53–2.60 Å, 4 Er at 3.38 Å
Volume 227.4 Å³ per formula unit, formation energy -0.862 eV/atom

---

### RbAgBr3
Space group Pm-3m (No. 221), 5 atoms in the conventional cell
Cell: a = 5.286 Å
Rb ×1 at 0.0000 0.0000 0.0000; neighbours 12 Br at 3.74 Å
Ag ×1 at 0.5000 0.5000 0.5000; neighbours 6 Br at 2.64 Å
Br ×3 at 0.0000 0.5000 0.5000; neighbours 2 Ag at 2.64 Å, 4 Rb at 3.74 Å
Volume 147.7 Å³ per formula unit, formation energy -0.974 eV/atom
Same arrangement of atoms: KGdO3, RbPdBr3, RbVF3, BeTbO3

---

# Crystal structures (±1.2 kcal/mol per atom)

Li2MgZn
Space group F-43m (No. 216), 16 atoms in the conventional cell
Cell: a = 6.534 Å
Li ×4 at 0.5000 0.5000 0.5000; neighbours 4 Li at 2.83 Å, 4 Zn at 2.83 Å, 6 Mg at 3.27 Å
Li ×4 at 0.2500 0.7500 0.7500; neighbours 4 Mg at 2.83 Å, 4 Li at 2.83 Å
Mg ×4 at 0.5000 0.5000 0.0000; neighbours 4 Zn at 2.83 Å, 10 Li at 2.83–3.27 Å
Zn ×4 at 0.2500 0.2500 0.7500; neighbours 4 Li at 2.83 Å, 4 Mg at 2.83 Å
Volume 69.8 Å³ per formula unit, formation energy -9 kcal/mol
Same arrangement of atoms: SrMn2Si, Be2CoSi, Li2MgGa, Li2InGa

Ca2Fe2O5
Space group Pmn2_1 (No. 31), 18 atoms in the conventional cell
Cell: a = 7.943 Å, b = 5.429 Å, c = 5.312 Å
Ca ×2 at 0.0000 0.2830 0.9668; neighbours 8 O at 2.26–3.11 Å
Ca ×2 at 0.0000 0.7890 0.5451; neighbours 7 O at 2.35–2.97 Å
Fe ×4 at 0.7779 0.2478 0.4902; neighbours 5 O at 1.86–2.02 Å
O ×2 at 0.5000 0.7863 0.8856; neighbours 2 Fe at 1.86 Å, 3 Ca at 2.26–3.11 Å
O ×4 at 0.1962 0.5233 0.7336; neighbours 2 Fe at 1.96–1.99 Å, 3 Ca at 2.35–2.99 Å
O ×4 at 0.8079 0.0233 0.7908; neighbours 2 Fe at 1.94–2.02 Å, 3 Ca at 2.28–2.97 Å
Volume 114.5 Å³ per formula unit, formation energy -479 kcal/mol

Tm2Ti2O7
Space group P2_1 (No. 4), 44 atoms in the conventional cell
Cell: a = 7.413 Å, b = 5.247 Å, c = 12.974 Å, β = 98.35 °
Tm ×2 at 0.7342 0.2735 0.4248; neighbours 10 O at 2.21–3.14 Å
Tm ×2 at 0.6411 0.8575 0.0630; neighbours 7 O at 2.18–2.37 Å
Tm ×2 at 0.7853 0.7474 0.6333; neighbours 9 O at 2.19–3.18 Å
Tm ×2 at 0.8552 0.2793 0.8869; neighbours 8 O at 2.29–2.57 Å
Ti ×2 at 0.5712 0.7824 0.8210; neighbours 6 O at 1.85–2.15 Å
Ti ×2 at 0.5299 0.2686 0.6219; neighbours 6 O at 1.81–2.25 Å
Ti ×2 at 0.9100 0.2936 0.1726; neighbours 6 O at 1.76–2.21 Å
Ti ×2 at 0.9691 0.7680 0.3742; neighbours 6 O at 1.81–2.32 Å
O ×2 at 0.5081 0.9316 0.6785; neighbours 2 Ti at 1.93–2.00 Å, 2 Tm at 2.24–2.42 Å
O ×2 at 0.5730 0.0643 0.9080; neighbours 1 Ti at 1.86 Å, 3 Tm at 2.28–2.43 Å
O ×2 at 0.6714 0.1679 0.1839; neighbours 2 Ti at 1.89–1.91 Å, 2 Tm at 2.25–3.14 Å
O ×2 at 0.7211 0.8547 0.3830; neighbours 2 Ti at 1.91 Å, 2 Tm at 2.26–3.10 Å
O ×2 at 0.6417 0.5652 0.9323; neighbours 1 Ti at 1.85 Å, 3 Tm at 2.29–2.37 Å
O ×2 at 0.5607 0.5462 0.5248; neighbours 2 Ti at 1.96–2.25 Å, 3 Tm at 2.28–2.65 Å
O ×2 at 0.6307 0.4535 0.7332; neighbours 2 Ti at 1.81–2.15 Å, 2 Tm at 2.41–2.57 Å
O ×2 at 0.8648 0.5976 0.1175; neighbours 1 Ti at 1.76 Å, 2 Tm at 2.18–2.29 Å
O ×2 at 0.9215 0.4291 0.3227; neighbours 2 Ti at 1.91–2.06 Å, 2 Tm at 2.21–2.37 Å
O ×2 at 0.8263 0.8822 0.8041; neighbours 2 Ti at 1.99 Å, 2 Tm at 2.30–2.34 Å
O ×2 at 0.7723 0.1513 0.5897; neighbours 2 Ti at 2.00 Å, 3 Tm at 2.19–3.18 Å
O ×2 at 0.9135 0.0866 0.0521; neighbours 1 Ti at 1.91 Å, 3 Tm at 2.35–2.40 Å
O ×2 at 0.0471 0.0431 0.4737; neighbours 2 Ti at 1.97–2.32 Å, 3 Tm at 2.26–2.61 Å
O ×2 at 0.0151 0.9547 0.2640; neighbours 2 Ti at 1.81–2.21 Å, 2 Tm at 2.40–2.48 Å
Volume 124.8 Å³ per formula unit, formation energy -928 kcal/mol

BaN2O6
Space group Pa-3 (No. 205), 36 atoms in the conventional cell
Cell: a = 8.066 Å
Ba ×4 at 0.0000 0.5000 0.5000; neighbours 12 O at 2.86–2.92 Å
N ×8 at 0.3468 0.3468 0.3468; neighbours 3 O at 1.25 Å
O ×24 at 0.7809 0.2862 0.0265; neighbours 1 N at 1.25 Å, 2 Ba at 2.86–2.92 Å
Volume 131.2 Å³ per formula unit, formation energy -245 kcal/mol
Same arrangement of atoms: SrN2O6

Na5Sc3ZrSi3S3O24
Space group P1 (No. 1), 117 atoms in the conventional cell
Cell: a = 8.931 Å, b = 8.937 Å, c = 22.481 Å, α = 90.13 °, β = 90.14 °, γ = 119.82 °
Na: neighbours 5 to 8 O at 2.26–3.05 Å
Zr: neighbours 6 O at 1.97–2.27 Å
Sc: neighbours 6 O at 1.90–2.34 Å
Si: neighbours 4 O at 1.58–1.67 Å
S: neighbours 4 O at 1.45–1.49 Å
O: neighbours 0 to 1 S at 1.45–1.49 Å, 0 to 1 Sc at 1.90–2.34 Å, 0 to 1 Si at 1.58–1.67 Å, 0 to 3 Na at 2.26–3.05 Å, 0 to 1 Zr at 1.97–2.27 Å
Volume 519.0 Å³ per formula unit, formation energy -2458 kcal/mol

Tl2SbF5
Space group Cmcm (No. 63), 32 atoms in the conventional cell
Cell: a = 6.411 Å, b = 13.749 Å, c = 6.645 Å
Tl ×4 at 0.0000 0.7537 0.7500; neighbours 8 F at 2.90–2.95 Å
Tl ×4 at 0.5000 0.9326 0.7500; neighbours 5 F at 2.68–2.74 Å
Sb ×4 at 0.5000 0.5910 0.7500; neighbours 5 F at 1.96–2.08 Å
F ×16 at 0.7272 0.6207 0.5356; neighbours 1 Sb at 2.08 Å, 3 Tl at 2.68–2.95 Å
F ×4 at 0.5000 0.7334 0.7500; neighbours 1 Sb at 1.96 Å, 1 Tl at 2.74 Å
Volume 146.4 Å³ per formula unit, formation energy -390 kcal/mol

---

# Li2MgZn polymorphs (±0.6 kcal/mol)

A) Immm, 70.8 Å³ per formula unit, relative energy 2.0 kcal/mol; a = 3.257 Å, b = 4.606 Å, c = 9.442 Å
   Li (0.000, 0.500, 0.768): 2 Zn at 2.73 Å, 4 Li at 2.84 Å, 4 Mg at 3.01–3.18 Å
   Mg (0.000, 0.000, 0.000): 4 Zn at 2.82 Å, 8 Li at 3.01–3.18 Å, 2 Mg at 3.26 Å
   Zn (0.000, 0.000, 0.500): 4 Li at 2.73 Å, 4 Mg at 2.82 Å
B) F-43m, 69.8 Å³ per formula unit, relative energy 0.0 kcal/mol; a = 6.534 Å
   Li (0.500, 0.500, 0.500): 4 Li at 2.83 Å, 4 Zn at 2.83 Å, 6 Mg at 3.27 Å
   Li (0.250, 0.750, 0.750): 4 Mg at 2.83 Å, 4 Li at 2.83 Å
   Mg (0.500, 0.500, 0.000): 4 Zn at 2.83 Å, 10 Li at 2.83–3.27 Å
   Zn (0.250, 0.250, 0.750): 4 Li at 2.83 Å, 4 Mg at 2.83 Å

---

# Crystal structures (±0.05 eV/atom)

### MgZn
Space group Amm2 (No. 38), 12 atoms in the conventional cell
Cell: a = 4.405 Å, b = 8.524 Å, c = 5.895 Å
Mg ×4 at 0.0000 0.6868 0.6187; neighbours 6 Zn at 2.74–2.82 Å, 5 Mg at 3.14–3.18 Å
Mg ×2 at 0.5000 0.0000 0.3936; neighbours 6 Zn at 2.88–2.94 Å, 4 Mg at 3.16 Å
Zn ×2 at 0.0000 0.0000 0.7239; neighbours 4 Zn at 2.66 Å, 6 Mg at 2.74–2.94 Å
Zn ×4 at 0.5000 0.8384 0.8227; neighbours 3 Zn at 2.66–2.76 Å, 6 Mg at 2.82–2.91 Å
Volume 36.9 Å³ per formula unit, formation energy -0.023 eV/atom

### Ta2NbW
Space group P4/mmm (No. 123), 4 atoms in the conventional cell
Cell: a = 4.607 Å, c = 3.251 Å
Ta ×2 at 0.5000 0.0000 0.0000; neighbours 4 W at 2.82 Å, 4 Nb at 2.82 Å, 6 Ta at 3.25 Å
Nb ×1 at 0.0000 0.0000 0.5000; neighbours 8 Ta at 2.82 Å, 2 Nb at 3.25 Å, 4 W at 3.26 Å
W ×1 at 0.5000 0.5000 0.5000; neighbours 8 Ta at 2.82 Å, 2 W at 3.25 Å, 4 Nb at 3.26 Å
Volume 69.0 Å³ per formula unit, formation energy -0.037 eV/atom
Same arrangement of atoms: HfMoTc2, Sc2RhAg, Mg2PdCu, ScZrCo2

### FeInAs
Space group P3m1 (No. 156), 3 atoms in the conventional cell
Cell: a = 3.185 Å, c = 6.057 Å
In ×1 at 0.3333 0.6667 0.2879; neighbours 1 As at 2.66 Å, 3 Fe at 2.70 Å, 6 In at 3.19 Å
Fe ×1 at 0.6667 0.3333 0.6140; neighbours 3 As at 2.32 Å, 3 In at 2.70 Å, 6 Fe at 3.19 Å
As ×1 at 0.3333 0.6667 0.8481; neighbours 3 Fe at 2.32 Å, 1 In at 2.66 Å
Volume 53.3 Å³ per formula unit, formation energy 0.036 eV/atom

### CsReF6
Space group P-1 (No. 2), 8 atoms in the conventional cell
Cell: a = 5.126 Å, b = 5.206 Å, c = 5.272 Å, α = 97.11 °, β = 95.88 °, γ = 96.42 °
Cs ×1 at 0.5000 0.5000 0.5000; neighbours 12 F at 3.02–3.28 Å
Re ×1 at 0.0000 0.0000 0.0000; neighbours 6 F at 1.87–1.91 Å
F ×2 at 0.8043 0.6993 0.0747; neighbours 1 Re at 1.87 Å, 2 Cs at 3.08–3.25 Å
F ×2 at 0.0722 0.8013 0.6902; neighbours 1 Re at 1.91 Å, 2 Cs at 3.02–3.17 Å
F ×2 at 0.3049 0.9168 0.1818; neighbours 1 Re at 1.87 Å, 2 Cs at 3.09–3.28 Å
Volume 137.7 Å³ per formula unit, formation energy -2.492 eV/atom

---

# Crystal structure (±5 kJ/mol per atom)

Mg2Zn
Space group R32 (No. 155), 18 atoms in the conventional cell
Cell: a = 5.296 Å, c = 14.540 Å
Mg ×9 at 0.0000 0.6717 0.0000; neighbours 4 Zn at 2.97–3.02 Å, 8 Mg at 3.01–3.08 Å
Mg ×3 at 0.6667 0.3333 0.8333; neighbours 6 Mg at 3.01 Å, 6 Zn at 3.06 Å
Zn ×6 at 0.0000 0.0000 0.8342; neighbours 9 Mg at 2.97–3.06 Å
Volume 58.8 Å³ per formula unit, formation energy 5 kJ/mol

---

# MgZn2 polymorphs (±0.5 kcal/mol)

1) P6_3/mmc, 49.5 Å³ per formula unit, relative energy 0.0 kcal/mol
   Mg: 12 Zn at 3.04 Å, 4 Mg at 3.18 Å
   Zn: 6 Zn at 2.62 Å, 6 Mg at 3.04 Å
   Zn: 6 Zn at 2.55–2.64 Å, 6 Mg at 3.04 Å
2) Cmcm, 50.4 Å³ per formula unit, relative energy 5.7 kcal/mol
   Mg: 10 Zn at 2.81–3.20 Å, 2 Mg at 3.02 Å
   Zn: 6 Zn at 2.65–2.72 Å, 5 Mg at 2.81–3.20 Å
3) C2/m, 50.7 Å³ per formula unit, relative energy 8.7 kcal/mol
   Mg: 7 Zn at 2.84–2.95 Å, 5 Mg at 2.92–3.03 Å
   Zn: 9 Zn at 2.74–3.04 Å, 3 Mg at 2.84–2.95 Å
   Zn: 8 Zn at 2.67–3.04 Å, 4 Mg at 2.86–2.93 Å
4) Cmcm, 51.2 Å³ per formula unit, relative energy 10.4 kcal/mol
   Mg: 6 Zn at 2.84–2.92 Å, 6 Mg at 2.95–2.99 Å
   Zn: 8 Zn at 2.72–2.96 Å, 4 Mg at 2.85–2.92 Å
   Zn: 10 Zn at 2.72–2.96 Å, 2 Mg at 2.84 Å